Relaxed crystal structures (calculated, ±0.7 kcal/mol per atom)

Eu4Cl6O
Space group P6_3mc (No. 186), 22 atoms in the conventional cell
Cell: a = 9.367 Å, c = 7.107 Å
Eu ×6 at 0.1959 0.3918 0.0002; neighbours 1 O at 2.35 Å, 7 Cl at 2.93–3.24 Å
Eu ×2 at 0.3333 0.6667 0.4341; neighbours 1 O at 2.34 Å, 9 Cl at 2.95–3.59 Å
Cl ×6 at 0.9348 0.4674 0.2136; neighbours 6 Eu at 2.95–3.59 Å
Cl ×6 at 0.1416 0.2831 0.3937; neighbours 4 Eu at 2.93–3.12 Å
O ×2 at 0.6667 0.3333 0.6049; neighbours 4 Eu at 2.34 Å
Volume 270.0 Å³ per formula unit, formation energy -747 kcal/mol

EuClO2
Space group P2_1/m (No. 11), 8 atoms in the conventional cell
Cell: a = 4.919 Å, b = 4.208 Å, c = 6.397 Å, β = 108.06 °
Eu ×2 at 0.6795 0.7500 0.8317; neighbours 7 O at 2.32–2.72 Å, 4 Cl at 2.76–3.65 Å
Cl ×2 at 0.7176 0.7500 0.4109; neighbours 4 Eu at 2.76–3.65 Å
O ×2 at 0.2601 0.7500 0.9571; neighbours 1 O at 1.49 Å, 4 Eu at 2.43–2.72 Å
O ×2 at 0.1139 0.7500 0.1290; neighbours 1 O at 1.49 Å, 3 Eu at 2.32–2.38 Å
Volume 63.0 Å³ per formula unit, formation energy -202 kcal/mol

Eu2SiCl2O3
Space group I4/m (No. 87), 64 atoms in the conventional cell
Cell: a = 11.130 Å, c = 9.422 Å
Eu ×16 at 0.9185 0.2504 0.2272; neighbours 4 O at 2.47–2.76 Å, 5 Cl at 2.93–3.57 Å
Si ×8 at 0.3173 0.5955 0.0000; neighbours 4 O at 1.60–1.65 Å
Cl ×4 at 0.5000 0.5000 0.7033; neighbours 4 Eu at 2.94 Å
Cl ×8 at 0.1031 0.2505 0.0000; neighbours 6 Eu at 2.97–3.57 Å
Cl ×4 at 0.0000 0.5000 0.2500; neighbours 4 Eu at 2.93 Å
O ×8 at 0.5514 0.3359 0.0000; neighbours 2 Si at 1.65 Å, 2 Eu at 2.76 Å
O ×16 at 0.1278 0.2456 0.6477; neighbours 1 Si at 1.60 Å, 3 Eu at 2.47–2.61 Å
Volume 145.9 Å³ per formula unit, formation energy -590 kcal/mol

EuTiClO3
Space group C2/m (No. 12), 24 atoms in the conventional cell
Cell: a = 9.695 Å, b = 3.912 Å, c = 9.994 Å, β = 106.66 °
Eu ×4 at 0.2806 0.5000 0.2965; neighbours 4 O at 2.19–2.53 Å, 4 Cl at 2.89–3.08 Å
Ti ×4 at 0.1204 0.5000 0.9339; neighbours 6 O at 1.84–2.09 Å
Cl ×4 at 0.1120 0.0000 0.4025; neighbours 4 Eu at 2.89–3.08 Å
O ×4 at 0.6489 0.0000 0.7570; neighbours 1 Ti at 1.87 Å, 2 Eu at 2.19 Å
O ×4 at 0.0774 0.5000 0.1215; neighbours 2 Ti at 1.84–2.03 Å, 1 Eu at 2.23 Å
O ×4 at 0.1678 0.0000 0.9380; neighbours 3 Ti at 2.01–2.09 Å, 1 Eu at 2.53 Å
Volume 90.8 Å³ per formula unit, formation energy -446 kcal/mol

Rb2EuCl5
Space group Pnma (No. 62), 32 atoms in the conventional cell
Cell: a = 12.915 Å, b = 8.757 Å, c = 8.067 Å
Rb ×8 at 0.8297 0.5072 0.4382; neighbours 9 Cl at 3.21–3.81 Å
Eu ×4 at 0.5049 0.2500 0.4289; neighbours 7 Cl at 2.69–2.81 Å
Cl ×4 at 0.6789 0.2500 0.6131; neighbours 1 Eu at 2.69 Å, 4 Rb at 3.29–3.38 Å
Cl ×8 at 0.5697 0.5436 0.3346; neighbours 2 Eu at 2.80 Å, 3 Rb at 3.47–3.81 Å
Cl ×4 at 0.5104 0.2500 0.0907; neighbours 1 Eu at 2.73 Å, 4 Rb at 3.21–3.25 Å
Cl ×4 at 0.8016 0.2500 0.1518; neighbours 1 Eu at 2.70 Å, 4 Rb at 3.22–3.25 Å
Volume 228.1 Å³ per formula unit, formation energy -444 kcal/mol

Rb3EuCl6
Space group C2/c (No. 15), 80 atoms in the conventional cell
Cell: a = 25.736 Å, b = 7.842 Å, c = 12.584 Å, β = 98.79 °
Rb ×8 at 0.4514 0.1945 0.0775; neighbours 9 Cl at 3.32–3.88 Å
Rb ×8 at 0.3445 0.1833 0.3549; neighbours 8 Cl at 3.18–3.62 Å
Rb ×8 at 0.1611 0.1779 0.3004; neighbours 8 Cl at 3.19–3.60 Å
Eu ×4 at 0.5000 0.6940 0.2500; neighbours 6 Cl at 2.65–2.69 Å
Eu ×4 at 0.2500 0.2500 0.0000; neighbours 6 Cl at 2.66–2.69 Å
Cl ×8 at 0.3282 0.0370 0.0787; neighbours 1 Eu at 2.69 Å, 4 Rb at 3.19–3.62 Å
Cl ×8 at 0.0628 0.4313 0.1812; neighbours 1 Eu at 2.69 Å, 5 Rb at 3.18–3.74 Å
Cl ×8 at 0.1724 0.0405 0.0317; neighbours 1 Eu at 2.66 Å, 4 Rb at 3.20–3.88 Å
Cl ×8 at 0.0632 0.0631 0.7129; neighbours 1 Eu at 2.68 Å, 4 Rb at 3.21–3.65 Å
Cl ×8 at 0.0552 0.2356 0.4436; neighbours 1 Eu at 2.65 Å, 4 Rb at 3.39–3.61 Å
Cl ×8 at 0.2496 0.3888 0.1953; neighbours 1 Eu at 2.69 Å, 4 Rb at 3.22–3.34 Å
Volume 313.7 Å³ per formula unit, formation energy -546 kcal/mol

TlEu2Cl5
Space group P2_1/c (No. 14), 32 atoms in the conventional cell
Cell: a = 8.858 Å, b = 7.761 Å, c = 12.501 Å, β = 90.11 °
Eu ×4 at 0.9984 0.5255 0.8225; neighbours 8 Cl at 2.94–3.04 Å
Eu ×4 at 0.7504 0.5712 0.5060; neighbours 7 Cl at 2.85–2.98 Å
Tl ×4 at 0.4884 0.5452 0.8333; neighbours 7 Cl at 3.11–3.37 Å
Cl ×4 at 0.4633 0.6683 0.5894; neighbours 2 Eu at 2.85–2.91 Å, 2 Tl at 3.11–3.20 Å
Cl ×4 at 0.7879 0.3317 0.6824; neighbours 3 Eu at 2.90–3.04 Å, 1 Tl at 3.31 Å
Cl ×4 at 0.7733 0.8080 0.7816; neighbours 3 Eu at 2.94–3.01 Å, 2 Tl at 3.29–3.31 Å
Cl ×4 at 0.7846 0.9533 0.5023; neighbours 3 Eu at 2.95–2.98 Å, 2 Tl at 3.26–3.37 Å
Cl ×4 at 0.9599 0.1615 0.9007; neighbours 4 Eu at 2.90–3.01 Å
Volume 214.9 Å³ per formula unit, formation energy -446 kcal/mol

ClF3
Space group Pnma (No. 62), 16 atoms in the conventional cell
Cell: a = 8.613 Å, b = 6.061 Å, c = 4.444 Å
Cl ×4 at 0.6592 0.7500 0.6135; neighbours 3 F at 1.59–1.71 Å
F ×4 at 0.5464 0.7500 0.8975; neighbours 1 Cl at 1.59 Å
F ×8 at 0.3480 0.9675 0.3683; neighbours 1 Cl at 1.71 Å
Volume 58.0 Å³ per formula unit, formation energy -51 kcal/mol

Relaxed crystal structures (±0.03 eV/atom)

### K3Sn5Cl3F10
Space group Cmcm (No. 63), 84 atoms in the conventional cell
Cell: a = 4.268 Å, b = 19.021 Å, c = 20.398 Å
K ×4 at 0.0000 0.0000 0.0000; neighbours 8 F at 2.63–2.80 Å
K ×8 at 0.0000 0.4404 0.1629; neighbours 6 F at 2.67–2.86 Å, 3 Cl at 3.14–3.30 Å
Sn ×4 at 0.5000 0.2967 0.2500; neighbours 3 F at 2.05–2.22 Å, 2 Cl at 2.82 Å
Sn ×8 at 0.0000 0.1291 0.1499; neighbours 4 F at 2.01–2.35 Å, 2 Cl at 3.12 Å
Sn ×8 at 0.0000 0.3279 0.5009; neighbours 4 F at 2.01–2.34 Å, 2 Cl at 3.17 Å
Cl ×8 at 0.0000 0.1807 0.8866; neighbours 3 Sn at 2.82–3.17 Å, 2 K at 3.30 Å
Cl ×4 at 0.0000 0.4232 0.7500; neighbours 4 Sn at 3.12 Å, 2 K at 3.14 Å
F ×8 at 0.0000 0.1412 0.0383; neighbours 3 Sn at 2.29–2.34 Å, 1 K at 2.80 Å
F ×8 at 0.0000 0.0261 0.1281; neighbours 1 Sn at 2.01 Å, 3 K at 2.66–2.78 Å
F ×8 at 0.0000 0.3748 0.6014; neighbours 3 Sn at 2.24–2.35 Å
F ×4 at 0.0000 0.0957 0.7500; neighbours 1 Sn at 2.05 Å, 4 K at 2.86 Å
F ×4 at 0.5000 0.1719 0.7500; neighbours 2 Sn at 2.22 Å, 2 K at 2.78 Å
F ×8 at 0.5000 0.0726 0.5323; neighbours 1 Sn at 2.01 Å, 3 K at 2.63–2.67 Å
Volume 414.0 Å³ per formula unit, formation energy -2.354 eV/atom

### K2TeClF5
Space group P2_1/c (No. 14), 36 atoms in the conventional cell
Cell: a = 4.498 Å, b = 10.388 Å, c = 15.339 Å, β = 105.99 °
K ×4 at 0.3528 0.5769 0.1057; neighbours 5 F at 2.63–2.99 Å, 3 Cl at 3.05–3.15 Å
K ×4 at 0.6790 0.8421 0.9214; neighbours 8 F at 2.70–3.23 Å, 2 Cl at 3.14–3.18 Å
Te ×4 at 0.1675 0.1307 0.8190; neighbours 5 F at 1.89–1.99 Å
Cl ×4 at 0.1669 0.6300 0.9025; neighbours 5 K at 3.05–3.18 Å
F ×4 at 0.6332 0.7433 0.2406; neighbours 1 Te at 1.95 Å, 2 K at 2.72–2.86 Å
F ×4 at 0.1311 0.2270 0.4022; neighbours 1 Te at 1.99 Å, 3 K at 2.65–2.86 Å
F ×4 at 0.8593 0.5039 0.5863; neighbours 1 Te at 1.99 Å, 3 K at 2.70–2.92 Å
F ×4 at 0.6239 0.0066 0.2281; neighbours 1 Te at 1.95 Å, 2 K at 2.63–2.80 Å
F ×4 at 0.5679 0.1379 0.9002; neighbours 1 Te at 1.89 Å, 3 K at 2.99–3.23 Å
Volume 172.3 Å³ per formula unit, formation energy -2.456 eV/atom